## Crystal structure (calculated, ±0.05 eV/atom)

Tb3Al
Space group Pm-3m (No. 221), 4 atoms in the conventional cell
Cell: a = 4.732 Å
Tb ×3 at 0.0000 0.5000 0.5000; neighbours 14 Tb at 3.35–4.73 Å, 4 Al at 3.35 Å
Al ×1 at 0.0000 0.0000 0.0000; neighbours 12 Tb at 3.35 Å
Volume 106.0 Å³ per formula unit, formation energy -0.227 eV/atom